# Coordination of Cr by F alone, 305 crystal sites (calculated, from a machine-learned potential)

neighbours	share
6	92%
5	4%
4	3%
other	1%

* * *

# Coordination of Cr by S alone, 664 crystal sites

neighbours,share
6,97%
other,3%

* * *

# Coordination of Cr by Se alone, 252 crystal sites

neighbours  share
4           5%
6           94%
other       1%

* * *

# Coordination of Cs by Br alone, 328 crystal sites

neighbours  share
12          64%
9           10%
8           7%
6           7%
10          5%
11          5%
other       3%